Mixtures of solids and their lowest-energy products at 0 K (calculated)

PtTe + Sn = PtSnTe   -1.08 ± 0.12 eV
GeI4 + SbI3: no products of lower energy found
IrF3 + SrF2: no products of lower energy found

* * *

NbBr5 + FeBr2: no products of lower energy found
Tm2O3 + Ni: no products of lower energy found

* * *

Yb2Se3 + 2 Rb → Rb2Se + 2 YbSe
Formation energies (kJ/mol): Yb2Se3 -899; Rb 0; Rb2Se -362; YbSe -397.
ΔE = 1×(-362) + 2×(-397) − 1×(-899) − 2×(0) = -257 ± 30 kJ/mol

CaS + Rb2S: no products of lower energy found

VCl5 + YCl3: no products of lower energy found

* * *

Ag2Se + Pd -> 2 Ag + PdSe   -33 ± 15 kJ/mol
MgSe + Pd: no products of lower energy found
NdBr3 + TaBr5: no products of lower energy found

* * *

Np2S5 + GeS2: no products of lower energy found
5 Nd2S3 + 8 PuS2 ⟶ Nd10S19 + 4 Pu2S3   -162 ± 90 kJ/mol
SnCl2 + HoCl3: no products of lower energy found
TlF + Re: no products of lower energy found
2 RhI3 + 3 Zn ⟶ 2 Rh + 3 ZnI2   -394 ± 20 kJ/mol
8 Eu2S3 + 4 PuS2 ⟶ 3 Eu3S4 + 7 EuS2 + 2 Pu2S3   -126 ± 90 kJ/mol
SrBr2 + MgBr2: no products of lower energy found
IrTe2 + 2 Ca ⟶ Ir + 2 CaTe   -637 ± 18 kJ/mol
2 Cr2S3 + BaS ⟶ BaCr4S7   -32 ± 30 kJ/mol
ThI4 + PtI4: no products of lower energy found

* * *

3 UN2 + 3 Ca -> 2 UN + Ca3UN4
Formation energies (kcal/mol): UN2 −95; Ca 0; UN −71; Ca3UN4 −254.
ΔE = 2×(−71) + 1×(−254) − 3×(−95) − 3×(0) = −111 ± 20 kcal/mol

Er2O3 + U: no products of lower energy found

CeI3 + ZnI2: no products of lower energy found